Relaxed crystal structures (calculated, machine-learned potential, ±0.05 eV per atom)

### Ba3Al3N5
Space group P-1 (No. 2), 22 atoms in the conventional cell
Cell: a = 5.850 Å, b = 7.535 Å, c = 8.770 Å, α = 108.80 °, β = 101.03 °, γ = 96.54 °
Ba ×2; neighbours 7 N at 2.62–3.59 Å
Ba ×2; neighbours 8 N at 2.76–3.30 Å
Ba ×2; neighbours 6 N at 2.62–3.40 Å
Al ×2; neighbours 4 N at 1.91–1.96 Å
Al ×2; neighbours 4 N at 1.89–1.98 Å
Al ×2; neighbours 4 N at 1.89–2.00 Å
N ×2; neighbours 3 Al at 1.93–2.00 Å, 4 Ba at 2.74–3.30 Å
N ×2; neighbours 2 Al at 1.89–1.91 Å, 5 Ba at 2.62–3.59 Å
N ×2; neighbours 2 Al at 1.91 Å, 4 Ba at 2.62–2.82 Å
N ×2; neighbours 3 Al at 1.93–2.00 Å, 3 Ba at 2.83–3.01 Å
N ×2; neighbours 2 Al at 1.89 Å, 5 Ba at 2.76–3.40 Å
Volume 176.3 Å³ per formula unit, formation energy -12.62 eV per formula unit

---

### Gd2Mo2O7
Space group Fd-3m (No. 227), 88 atoms in the conventional cell
Cell: a = 10.296 Å
Gd ×16; neighbours 8 O at 2.23–2.49 Å
Mo ×16; neighbours 6 O at 2.02 Å
O ×48; neighbours 2 Mo at 2.02 Å, 2 Gd at 2.49 Å
O ×8; neighbours 4 Gd at 2.23 Å
Volume 136.4 Å³ per formula unit, formation energy -31.05 eV per formula unit

---

### LiAu4Se4Cl4O12
Space group P1 (No. 1), 25 atoms in the conventional cell
Cell: a = 4.551 Å, b = 9.726 Å, c = 10.192 Å, α = 82.12 °, β = 86.03 °, γ = 86.34 °
Li ×1; neighbours 4 O at 1.86–2.08 Å
Au ×1; neighbours 3 O at 1.96–2.05 Å, 1 Cl at 2.25 Å
Au ×1; neighbours 4 O at 2.06–2.18 Å
Au ×1; neighbours 3 O at 1.98–2.01 Å, 1 Cl at 2.26 Å
Au ×1; neighbours 2 O at 1.97 Å, 2 Cl at 2.27 Å
Se ×1; neighbours 3 O at 1.69–1.73 Å
Se ×1; neighbours 3 O at 1.69–1.75 Å
Se ×1; neighbours 3 O at 1.68–1.73 Å
Se ×1; neighbours 3 O at 1.69–1.73 Å
Cl ×1; neighbours 1 Au at 2.26 Å
Cl ×1; neighbours 1 Au at 2.25 Å
Cl ×1; neighbours 1 Au at 2.27 Å
Cl ×1; neighbours 1 Au at 2.28 Å
O ×1; neighbours 1 Se at 1.69 Å, 1 Li at 1.89 Å, 1 Au at 2.18 Å
O ×1; neighbours 1 Se at 1.72 Å, 1 Au at 2.01 Å
O ×1; neighbours 1 Se at 1.73 Å, 1 Au at 1.99 Å
O ×1; neighbours 1 Se at 1.68 Å, 1 Au at 2.06 Å
O ×1; neighbours 1 Se at 1.73 Å, 1 Au at 1.96 Å
O ×1; neighbours 1 Se at 1.69 Å, 1 Li at 1.86 Å, 1 Au at 2.16 Å
O ×1; neighbours 1 Se at 1.75 Å, 1 Li at 1.96 Å, 1 Au at 2.05 Å
O ×1; neighbours 1 Se at 1.73 Å, 1 Au at 1.98 Å
O ×1; neighbours 1 Se at 1.71 Å, 1 Au at 1.98 Å
O ×1; neighbours 1 Se at 1.70 Å, 1 Au at 1.99 Å
O ×1; neighbours 1 Se at 1.69 Å, 1 Li at 2.08 Å, 1 Au at 2.16 Å
O ×1; neighbours 1 Se at 1.72 Å, 1 Au at 1.97 Å
Volume 445.1 Å³ per formula unit, formation energy -15.46 eV per formula unit

---

### AgBi2WO8
Space group P-1 (No. 2), 24 atoms in the conventional cell
Cell: a = 6.566 Å, b = 7.347 Å, c = 7.580 Å, α = 98.79 °, β = 114.28 °, γ = 97.60 °
Ag ×2; neighbours 6 O at 2.08–2.76 Å
Bi ×2; neighbours 6 O at 2.04–2.15 Å
Bi ×2; neighbours 6 O at 2.08–2.67 Å
W ×2; neighbours 6 O at 1.74–2.12 Å
O ×2; neighbours 1 W at 1.96 Å, 2 Bi at 2.09–2.57 Å
O ×2; neighbours 1 W at 1.84 Å, 2 Bi at 2.15–2.67 Å
O ×2; neighbours 1 W at 1.74 Å, 1 Ag at 2.47 Å
O ×2; neighbours 1 W at 2.05 Å, 2 Bi at 2.08–2.39 Å
O ×2; neighbours 1 Bi at 2.11 Å, 1 Ag at 2.12 Å, 1 W at 2.12 Å
O ×2; neighbours 1 W at 1.92 Å, 1 Bi at 2.11 Å, 2 Ag at 2.75 Å
O ×2; neighbours 2 Bi at 2.04–2.26 Å, 1 Ag at 2.13 Å
O ×2; neighbours 2 Bi at 2.05–2.22 Å, 1 Ag at 2.08 Å
Volume 160.8 Å³ per formula unit, formation energy -14.06 eV per formula unit

---

### CsGdCdTe3
Space group Cmcm (No. 63), 24 atoms in the conventional cell
Cell: a = 4.484 Å, b = 16.647 Å, c = 11.743 Å
Cs ×4; neighbours 8 Te at 3.79–4.04 Å, 3 Cd at 4.17–4.81 Å, 2 Cs at 4.48 Å, 2 Gd at 5.11 Å
Gd ×4; neighbours 6 Te at 3.12 Å, 4 Cd at 3.75 Å, 2 Gd at 4.48 Å, 2 Cs at 5.11 Å
Cd ×4; neighbours 4 Te at 2.78–2.85 Å, 4 Gd at 3.75 Å, 3 Cs at 4.17–4.81 Å
Te ×8; neighbours 1 Cd at 2.78 Å, 2 Gd at 3.12 Å, 3 Cs at 3.89–4.04 Å
Te ×4; neighbours 2 Cd at 2.85 Å, 2 Gd at 3.13 Å, 2 Cs at 3.79 Å
Volume 219.2 Å³ per formula unit, formation energy -7.68 eV per formula unit

---

### MoWTeSe3
Space group P3m1 (No. 156), 12 atoms in the conventional cell
Cell: a = 3.334 Å, c = 35.240 Å
Te ×1; neighbours 3 W at 2.69 Å
Te ×1; neighbours 3 W at 2.69 Å
Mo ×1; neighbours 6 Se at 2.53 Å
Mo ×1; neighbours 6 Se at 2.53 Å
W ×1; neighbours 6 Se at 2.54 Å
W ×1; neighbours 6 Te at 2.69 Å, 6 W at 3.33 Å
Se ×1; neighbours 3 W at 2.54 Å
Se ×1; neighbours 3 Mo at 2.53 Å
Se ×1; neighbours 3 Mo at 2.53 Å
Se ×1; neighbours 3 Mo at 2.53 Å
Se ×1; neighbours 3 Mo at 2.53 Å
Se ×1; neighbours 3 W at 2.54 Å
Volume 169.6 Å³ per formula unit, formation energy -3.17 eV per formula unit

---

### Sr2CuClO2
Space group R-3m (No. 166), 18 atoms in the conventional cell
Cell: a = 3.984 Å, c = 27.460 Å
Sr ×6; neighbours 3 O at 2.40 Å, 3 Cl at 3.11 Å
Cu ×3; neighbours 2 O at 1.81 Å
Cl ×3; neighbours 6 Sr at 3.11 Å
O ×6; neighbours 1 Cu at 1.81 Å, 3 Sr at 2.40 Å
Volume 125.8 Å³ per formula unit, formation energy -14.80 eV per formula unit

---

### Sr5FeTi4O15
Space group C2/m (No. 12), 50 atoms in the conventional cell
Cell: a = 16.637 Å, b = 5.458 Å, c = 6.732 Å, β = 106.59 °
Sr ×2; neighbours 12 O at 2.71–2.77 Å
Sr ×4; neighbours 12 O at 2.71–2.81 Å
Sr ×4; neighbours 12 O at 2.68–2.83 Å
Ti ×4; neighbours 6 O at 1.89–2.02 Å
Ti ×4; neighbours 6 O at 1.84–2.03 Å
Fe ×2; neighbours 6 O at 1.86–2.06 Å
O ×2; neighbours 2 Ti at 1.99 Å, 4 Sr at 2.73 Å
O ×4; neighbours 2 Ti at 1.92 Å, 4 Sr at 2.76–2.78 Å
O ×4; neighbours 2 Ti at 1.91–2.03 Å, 4 Sr at 2.68–2.81 Å
O ×4; neighbours 1 Ti at 1.84 Å, 1 Fe at 2.06 Å, 4 Sr at 2.71–2.74 Å
O ×8; neighbours 2 Ti at 1.89–1.97 Å, 4 Sr at 2.71–2.83 Å
O ×8; neighbours 1 Fe at 1.86 Å, 1 Ti at 2.02 Å, 4 Sr at 2.71–2.76 Å
Volume 292.9 Å³ per formula unit, formation energy -80.41 eV per formula unit

---

Crystal structures of BaAl2O4 (±1.1 kcal/mol)

A) P6_3, 102.6 Å³ per formula unit, energy above the lowest 0.0 kcal/mol; a = 10.416 Å, c = 8.737 Å
   Ba: 9 O at 2.65–3.55 Å
   Al: 4 O at 1.74–1.76 Å
   O: 2 Al at 1.74–1.76 Å, 2 to 3 Ba at 2.65–3.55 Å
B) P6_322, 102.9 Å³ per formula unit, energy above the lowest 0.6 kcal/mol; a = 5.180 Å, c = 8.853 Å
   Ba: 9 O at 2.87–2.99 Å
   Al: 4 O at 1.74 Å
   O: 2 Al at 1.74 Å, 2 to 3 Ba at 2.87–2.99 Å

---

Crystal structures of BaAl2H10C2O13 (±7 meV/atom)

A) P-1, 296.3 Å³ per formula unit, relative energy 394 meV/atom
   Ba: 11 O at 2.48–3.64 Å
   Al: 4 to 6 O at 1.75–2.17 Å, 0 to 2 H at 1.80–1.85 Å
   H: 0 to 1 O at 0.96–1.04 Å, 0 to 2 Al at 1.80–1.85 Å
   C: 3 O at 1.23–1.37 Å
   O: 0 to 2 Al at 1.75–2.17 Å, 0 to 2 Ba at 2.48–3.64 Å, 0 to 1 C at 1.23–1.37 Å, 0 to 2 H at 0.96–1.04 Å, 0 to 1 O at 1.21 Å

B) P-1, 249.6 Å³ per formula unit, relative energy 0 meV/atom
   Ba: 11 O at 2.74–3.61 Å
   Al: 6 O at 1.84–1.97 Å
   H: 1 O at 0.96–0.99 Å
   C: 3 O at 1.26–1.30 Å
   O: 0 to 1 C at 1.26–1.30 Å, 0 to 2 Al at 1.84–1.97 Å, 0 to 3 Ba at 2.74–3.61 Å, 0 to 2 H at 0.96–0.99 Å

---

Crystal structures of BaAlF5

A) P2_1/c, 93.2 Å³ per formula unit, energy above the lowest 3 meV/atom; a = 5.114 Å, b = 19.467 Å, c = 8.862 Å, β = 122.4 °
   Ba: 11 to 13 F at 2.58–3.32 Å
   Al: 6 F at 1.75–1.87 Å
   F: 1 to 2 Al at 1.75–1.87 Å, 1 to 3 Ba at 2.58–3.32 Å
B) P2_12_12_1, 92.4 Å³ per formula unit, energy above the lowest 0 meV/atom; a = 4.861 Å, b = 5.583 Å, c = 13.618 Å
   Ba: 12 F at 2.62–3.28 Å
   Al: 6 F at 1.76–1.86 Å
   F: 1 to 2 Al at 1.76–1.86 Å, 1 to 3 Ba at 2.62–3.28 Å
C) P1, 92.3 Å³ per formula unit, energy above the lowest 4 meV/atom; a = 5.185 Å, b = 7.339 Å, c = 14.832 Å, α = 79.3 °, β = 88.2 °, γ = 87.9 °
   Ba: 12 to 13 F at 2.55–3.40 Å
   Al: 6 F at 1.75–1.90 Å
   F: 1 to 2 Al at 1.75–1.90 Å, 1 to 3 Ba at 2.55–3.40 Å
D) P2_1, 92.1 Å³ per formula unit, energy above the lowest 10 meV/atom; a = 5.230 Å, b = 9.604 Å, c = 7.337 Å, β = 91.2 °
   Ba: 13 F at 2.62–3.47 Å
   Al: 6 F at 1.74–1.90 Å
   F: 1 to 2 Al at 1.74–1.90 Å, 2 to 3 Ba at 2.62–3.47 Å

---

Relaxed crystal structures (±0.05 eV/atom)

BaAl2H10C2O13
Space group P-1 (No. 2), 56 atoms in the conventional cell
Cell: a = 5.427 Å, b = 10.623 Å, c = 10.757 Å, α = 105.77 °, β = 91.97 °, γ = 95.77 °
Ba ×2 at 0.2277 0.3025 0.2017
Al ×1 at 0.5000 0.5000 0.0000
Al ×1 at 0.0000 0.5000 0.0000
Al ×1 at 0.0000 0.5000 0.5000
Al ×1 at 0.5000 0.5000 0.5000
H ×2 at 0.5698 0.7922 0.3468
H ×2 at 0.7642 0.5043 0.1146
H ×2 at 0.1858 0.0613 0.4208
H ×2 at 0.8353 0.2928 0.8360
H ×2 at 0.8118 0.0770 0.3700
H ×2 at 0.0531 0.7471 0.3403
H ×2 at 0.2539 0.4141 0.6608
H ×2 at 0.3190 0.2340 0.7830
H ×2 at 0.1212 0.9932 0.3952
H ×2 at 0.2202 0.6306 0.3277
C ×2 at 0.6933 0.2669 0.9962
C ×2 at 0.6958 0.2446 0.4039
O ×2 at 0.2515 0.4866 0.1003
O ×2 at 0.4882 0.2992 0.9609
O ×2 at 0.7296 0.2238 0.0901
O ×2 at 0.9156 0.2983 0.4161
O ×2 at 0.5015 0.3006 0.4181
O ×2 at 0.6550 0.1128 0.3696
O ×2 at 0.8929 0.2898 0.9282
O ×2 at 0.7578 0.4961 0.6084
O ×2 at 0.1945 0.0493 0.9194
O ×2 at 0.7453 0.5242 0.3898
O ×2 at 0.9954 0.9999 0.1443
O ×2 at 0.2712 0.2056 0.6912
O ×2 at 0.2073 0.7169 0.3073
Volume 296.3 Å³ per formula unit, formation energy -1.461 eV/atom

TlBiF4
Space group Pc (No. 7), 12 atoms in the conventional cell
Cell: a = 4.108 Å, b = 7.925 Å, c = 6.298 Å, β = 90.53 °
Tl ×2 at 0.0127 0.8753 0.2341
Bi ×2 at 0.5660 0.6321 0.7416
F ×2 at 0.8889 0.4314 0.5401
F ×2 at 0.5193 0.1324 0.4004
F ×2 at 0.0063 0.7517 0.6756
F ×2 at 0.5069 0.6985 0.4084
Volume 102.5 Å³ per formula unit, formation energy -2.142 eV/atom

GaBi3
Space group Pm-3m (No. 221), 4 atoms in the conventional cell
Cell: a = 4.854 Å
Ga ×1 at 0.0000 0.0000 0.0000
Bi ×3 at 0.5000 0.0000 0.5000
Volume 114.4 Å³ per formula unit, formation energy 0.127 eV/atom

---

Crystal structures of Mg14AlC (±7 meV/atom)

1) P1, 349.4 Å³ per formula unit, relative energy 0 meV/atom; a = 6.258 Å, b = 6.267 Å, c = 10.437 Å, α = 81.7 °, β = 81.2 °, γ = 60.1 °
   Mg: 10 to 11 Mg at 3.06–3.32 Å, 0 to 2 Al at 3.01–3.16 Å, 0 to 1 C at 2.17–2.20 Å
   Al: 12 Mg at 3.01–3.16 Å
   C: 6 Mg at 2.17–2.20 Å

2) P1, 337.9 Å³ per formula unit, relative energy 40 meV/atom; a = 6.219 Å, b = 6.311 Å, c = 8.876 Å, α = 90.1 °, β = 90.5 °, γ = 104.1 °
   Mg: 8 to 11 Mg at 2.73–3.51 Å, 0 to 1 C at 2.28–2.50 Å, 0 to 2 Al at 2.90–3.21 Å
   Al: 11 Mg at 2.90–3.21 Å
   C: 7 Mg at 2.28–2.50 Å

---

Crystal structures of Mg14AlCO16 (±20 kJ/mol)

a) Pmm2, 296.6 Å³ per formula unit, relative energy 102.1 kJ/mol
   Mg: 6 O at 1.87–2.35 Å
   Al: 6 O at 1.89–2.05 Å
   C: 1 O at 1.33 Å
   O: 0 to 2 Al at 1.89–2.05 Å, 4 to 6 Mg at 1.87–2.35 Å, 0 to 1 C at 1.33 Å

b) Pmm2, 295.5 Å³ per formula unit, relative energy 0.0 kJ/mol
   Mg: 6 O at 1.96–2.25 Å
   Al: 6 O at 1.77–2.06 Å
   C: 1 O at 1.33 Å
   O: 0 to 2 Al at 1.77–2.06 Å, 4 to 6 Mg at 1.96–2.25 Å, 0 to 1 C at 1.33 Å

---

Crystal structures of Al3H36C12N3F4 (±40 kJ/mol)

A) P1, 606.2 Å³ per formula unit, energy above the lowest 0.0 kJ/mol; a = 6.636 Å, b = 8.006 Å, c = 11.959 Å, α = 73.8 °, β = 83.5 °, γ = 87.6 °
   Al: 1 to 2 F at 1.73–1.76 Å
   H: 1 C at 1.08 Å
   C: 3 H at 1.08 Å, 1 N at 1.48 Å
   N: 4 C at 1.48 Å
   F: 1 Al at 1.73–1.76 Å

B) P2, 606.0 Å³ per formula unit, energy above the lowest 64.9 kJ/mol; a = 8.077 Å, b = 6.589 Å, c = 12.075 Å, β = 109.4 °
   Al: 1 to 2 F at 1.73 Å
   H: 1 C at 1.09 Å
   C: 3 H at 1.09 Å, 1 N at 1.48 Å
   N: 4 C at 1.48 Å
   F: 1 Al at 1.73 Å